## Mixtures of solids and their lowest-energy products at 0 K (calculated)

PdSe2 + SnSe -> PdSe + SnSe2   -0.11 ± 0.15 eV
GeSe2 + ZnSe: no products of lower energy found
AcCl3 + Er: no products of lower energy found
Cs2Se + Sn: no products of lower energy found

CeCl3 + W: no products of lower energy found
OsO2 + As2O3: no products of lower energy found
Re2O7 + BeO: no products of lower energy found

MoO3 + Rh2O3 → Rh2MoO6   -0.05 ± 0.15 eV
GeTe + 2 Rb → Ge + Rb2Te   -3.39 ± 0.15 eV
ScI3 + BiI3: no products of lower energy found
Ho2Te3 + Ir: no products of lower energy found
UN2 + 2 Y → U + 2 YN   -3.59 ± 0.4 eV
GaN + PrN: no products of lower energy found